# Crystal structure (computed, machine-learned potential, ±0.05 eV per atom)

HoCu2Si2
Space group I4/mmm (No. 139), 10 atoms in the conventional cell
Cell: a = 3.939 Å, c = 9.923 Å
Ho ×2; neighbours 8 Si at 3.02 Å, 8 Cu at 3.17 Å, 4 Ho at 3.94 Å
Cu ×4; neighbours 4 Si at 2.37 Å, 4 Cu at 2.78 Å, 4 Ho at 3.17 Å
Si ×4; neighbours 1 Si at 2.32 Å, 4 Cu at 2.37 Å, 4 Ho at 3.02 Å
Volume 77.0 Å³ per formula unit, formation energy -3.03 eV per formula unit
Same arrangement of atoms: CaNi2As2, ErMn2Si2, CeCr2Si2, HoCu2Ge2

---

# Crystal structure (±0.05 eV/atom)

### HoCuSi
Space group P6_3/mmc (No. 194), 6 atoms in the conventional cell
Cell: a = 4.131 Å, c = 7.332 Å
Ho ×2 at 0.0000 0.0000 0.5000; neighbours 6 Cu at 3.01 Å, 6 Si at 3.01 Å, 8 Ho at 3.67–4.13 Å
Cu ×2 at 0.3333 0.6667 0.2500; neighbours 3 Si at 2.39 Å, 6 Ho at 3.01 Å
Si ×2 at 0.6667 0.3333 0.2500; neighbours 3 Cu at 2.39 Å, 6 Ho at 3.01 Å
Volume 54.2 Å³ per formula unit, formation energy -0.713 eV/atom
Same arrangement of atoms: SmCuSi, PrNiSb, CaCuAs, LaCuSn